Lowest-energy products of mixtures of solids, 0 K (calculated)

BiF3 + Ho ⟶ Bi + HoF3   -189 ± 2 kcal/mol
EuBr2 + AsBr3: no products of lower energy found
CaSe + Ti: no products of lower energy found
TbF3 + CuF2: no products of lower energy found
PbI2 + Sn: no products of lower energy found
Ac2O3 + Na2O: no products of lower energy found
SiBr4 + SmBr3: no products of lower energy found
Eu2O3 + GeO2 ⟶ Eu2GeO5   -16 ± 3 kcal/mol
MnTe + Mo: no products of lower energy found
3 Sm2S3 + 3 Ho ⟶ HoS + 2 Sm3HoS4   -156 ± 14 kcal/mol

* * *

LuBr3 + YbBr3: no products of lower energy found

3 AgCl + Nd = 3 Ag + NdCl3
Formation energies (kcal/mol): AgCl -30.46; Nd 0.00; Ag 0.00; NdCl3 -248.00.
ΔE = 3×(0.00) + 1×(-248.00) − 3×(-30.46) − 1×(0.00) ≈ -157 ± 3 kcal/mol

RuO2 + 4 Rb = Ru + 2 Rb2O
Formation energies (kcal/mol): RuO2 -74.2; Rb 0.0; Ru 0.0; Rb2O -77.4.
ΔE = 1×(0.0) + 2×(-77.4) − 1×(-74.2) − 4×(0.0) ≈ -81 ± 3 kcal/mol

NaBr + CsBr: no products of lower energy found

PBr5 + LaBr3: no products of lower energy found

NdN + PrN: no products of lower energy found

BeCl2 + AsCl5: no products of lower energy found

4 TlI + Th = 4 Tl + ThI4
Formation energies (kcal/mol): TlI -29.5; Th 0.0; Tl 0.0; ThI4 -160.1.
ΔE = 4×(0.0) + 1×(-160.1) − 4×(-29.5) − 1×(0.0) ≈ -42 ± 4 kcal/mol

TbBr3 + Ac = Tb + AcBr3
Formation energies (kcal/mol): TbBr3 -187; Ac 0; Tb 0; AcBr3 -220.
ΔE = 1×(0) + 1×(-220) − 1×(-187) − 1×(0) = -33 ± 2 kcal/mol

3 Tl2O + 2 Y = 6 Tl + Y2O3
Formation energies (kcal/mol): Tl2O -39; Y 0; Tl 0; Y2O3 -460.
ΔE = 6×(0) + 1×(-460) − 3×(-39) − 2×(0) = -343 ± 5 kcal/mol

* * *

Tm2S3 + ReS2: no products of lower energy found
3 AgF + Ga -> 3 Ag + GaF3   -5.42 ± 0.14 eV
6 TiSe2 + 8 Pr -> Pr3Se4 + 5 PrSe + 3 Ti2Se   -23.57 ± 1 eV
FeBr3 + Pr -> Fe + PrBr3   -6.16 ± 0.1 eV
2 P2Se5 + 5 Sn -> 4 P + 5 SnSe2   -5.96 ± 0.7 eV
PCl5 + BeCl2: no products of lower energy found
Gd2S3 + Cs -> GdS + CsGdS2   -1.12 ± 0.2 eV
EuBr2 + LiBr: no products of lower energy found